## Mixtures of solids and their lowest-energy products at 0 K (calculated)

Hg2Br2 + SrBr2: no products of lower energy found

9 EuF2 + 3 IrF4 -> 2 Ir + 9 EuF3 + IrF3
Formation energies (kcal/mol): EuF2 -288.10; IrF4 -160.04; Ir 0.00; EuF3 -384.49; IrF3 -129.98.
ΔE = 2×(0.00) + 9×(-384.49) + 1×(-129.98) − 9×(-288.10) − 3×(-160.04) ≈ -517 ± 18 kcal/mol

ReO2 + ThO2: no products of lower energy found

3 SnI4 + 4 Al -> 3 Sn + 4 AlI3
Formation energies (kcal/mol): SnI4 -48.9; Al 0.0; Sn 0.0; AlI3 -72.4.
ΔE = 3×(0.0) + 4×(-72.4) − 3×(-48.9) − 4×(0.0) ≈ -143 ± 9 kcal/mol